Relaxed crystal structures (calculated, machine-learned potential, ±0.05 eV per atom)

### KBF4
Space group I-42m (No. 121), 12 atoms in the conventional cell
Cell: a = 5.201 Å, c = 6.655 Å
K ×2 at 0.5000 0.5000 0.5000; neighbours 8 F at 2.67–2.76 Å
B ×2 at 0.5000 0.5000 0.0000; neighbours 4 F at 1.40 Å
F ×8 at 0.1543 0.8457 0.3779; neighbours 1 B at 1.40 Å, 2 K at 2.67–2.76 Å
Volume 90.0 Å³ per formula unit, formation energy -19.58 eV per formula unit

### Cu4UMo2O16
Space group Cm (No. 8), 46 atoms in the conventional cell
Cell: a = 20.523 Å, b = 5.892 Å, c = 5.088 Å, β = 102.49 °
U ×2 at 0.5005 0.5000 0.0051; neighbours 6 O at 1.77–2.30 Å
Cu ×2 at 0.7531 0.5000 0.5038; neighbours 6 O at 1.91–2.07 Å
Cu ×2 at 0.7469 0.0000 0.4892; neighbours 6 O at 1.91–2.08 Å
Cu ×4 at 0.7501 0.2500 0.9961; neighbours 6 O at 1.84–2.31 Å
Mo ×2 at 0.9116 0.5000 0.3137; neighbours 4 O at 1.71–1.84 Å
Mo ×2 at 0.5885 0.0000 0.6912; neighbours 4 O at 1.71–1.84 Å
O ×4 at 0.7084 0.2587 0.2855; neighbours 3 Cu at 1.86–1.92 Å
O ×4 at 0.7918 0.2402 0.7070; neighbours 3 Cu at 1.86–1.92 Å
O ×2 at 0.5501 0.0000 0.3565; neighbours 1 Mo at 1.71 Å
O ×2 at 0.9470 0.5000 0.6510; neighbours 1 Mo at 1.71 Å
O ×2 at 0.7936 0.0000 0.1657; neighbours 3 Cu at 1.84–2.08 Å
O ×2 at 0.7066 0.5000 0.8259; neighbours 3 Cu at 1.84–2.07 Å
O ×2 at 0.5572 0.5000 0.3226; neighbours 1 U at 1.78 Å
O ×2 at 0.9441 0.0000 0.6870; neighbours 1 U at 1.77 Å
O ×4 at 0.9312 0.2516 0.1538; neighbours 1 Mo at 1.76 Å, 1 U at 2.29 Å
O ×4 at 0.5692 0.2467 0.8547; neighbours 1 Mo at 1.76 Å, 1 U at 2.30 Å
O ×2 at 0.8201 0.5000 0.2698; neighbours 1 Mo at 1.84 Å, 3 Cu at 2.00–2.30 Å
O ×2 at 0.6795 0.0000 0.7241; neighbours 1 Mo at 1.84 Å, 3 Cu at 2.01–2.31 Å
Volume 300.3 Å³ per formula unit, formation energy -30.22 eV per formula unit

### Na2MgCl4
Space group Pbam (No. 55), 14 atoms in the conventional cell
Cell: a = 6.840 Å, b = 11.760 Å, c = 3.775 Å
Na ×4 at 0.5849 0.6803 0.0000; neighbours 7 Cl at 2.76–3.40 Å
Mg ×2 at 0.0000 0.5000 0.5000; neighbours 6 Cl at 2.45–2.54 Å
Cl ×4 at 0.6211 0.1960 0.5000; neighbours 1 Mg at 2.45 Å, 4 Na at 2.76 Å
Cl ×4 at 0.7373 0.9556 0.0000; neighbours 2 Mg at 2.54 Å, 3 Na at 2.86–3.40 Å
Volume 151.8 Å³ per formula unit, formation energy -15.21 eV per formula unit

### MnFe5N4
Space group P2_1/m (No. 11), 20 atoms in the conventional cell
Cell: a = 4.682 Å, b = 5.883 Å, c = 7.182 Å, β = 96.53 °
Mn ×2 at 0.7787 0.7500 0.7337; neighbours 4 N at 2.00–2.14 Å, 2 Fe at 2.74 Å
Fe ×4 at 0.2449 0.5219 0.9588; neighbours 4 N at 1.89–1.94 Å, 4 Fe at 2.41–2.65 Å, 1 Mn at 2.74 Å
Fe ×4 at 0.2554 0.5177 0.5901; neighbours 3 N at 1.86–1.97 Å, 2 Fe at 2.59–2.65 Å
Fe ×2 at 0.7914 0.2500 0.7316; neighbours 4 N at 1.95–2.01 Å, 2 Fe at 2.62 Å
N ×4 at 0.5325 0.0100 0.7958; neighbours 4 Fe at 1.86–1.95 Å, 1 Mn at 2.00 Å
N ×2 at 0.0272 0.2500 0.9834; neighbours 5 Fe at 1.92–2.01 Å, 1 Mn at 2.13 Å
N ×2 at 0.0162 0.2500 0.5182; neighbours 5 Fe at 1.96 Å, 1 Mn at 2.14 Å
Volume 98.3 Å³ per formula unit, formation energy 0.51 eV per formula unit

### C4H12AsI3
Space group P4_2/m (No. 84), 200 atoms in the conventional cell
Cell: a = 14.700 Å, c = 13.795 Å
As ×2 at 0.0000 0.0000 0.2500; neighbours 4 C at 1.90 Å
As ×8 at 0.2063 0.5726 0.2498; neighbours 4 C at 1.90 Å
H ×8 at 0.0165 0.8825 0.3772; neighbours 1 C at 1.09 Å
H ×8 at 0.1035 0.8714 0.2875; neighbours 1 C at 1.09 Å
H ×8 at 0.1116 0.9592 0.3763; neighbours 1 C at 1.09 Å
H ×8 at 0.3537 0.5266 0.1758; neighbours 1 C at 1.09 Å
H ×8 at 0.3614 0.5325 0.3058; neighbours 1 C at 1.09 Å
H ×8 at 0.3066 0.4382 0.2492; neighbours 1 C at 1.09 Å
H ×8 at 0.2606 0.7237 0.3050; neighbours 1 C at 1.09 Å
H ×8 at 0.2599 0.7167 0.1750; neighbours 1 C at 1.09 Å
H ×8 at 0.1558 0.7314 0.2391; neighbours 1 C at 1.09 Å
H ×8 at 0.0852 0.5733 0.3751; neighbours 1 C at 1.09 Å
H ×8 at 0.1537 0.4726 0.3837; neighbours 1 C at 1.09 Å
H ×8 at 0.1970 0.5793 0.4257; neighbours 1 C at 1.09 Å
H ×8 at 0.1210 0.4621 0.1478; neighbours 1 C at 1.09 Å
H ×8 at 0.0676 0.5721 0.1489; neighbours 1 C at 1.09 Å
H ×8 at 0.1677 0.5534 0.0781; neighbours 1 C at 1.09 Å
C ×8 at 0.0653 0.9189 0.3320; neighbours 3 H at 1.09 Å, 1 As at 1.90 Å
C ×8 at 0.3203 0.5108 0.2442; neighbours 3 H at 1.09 Å, 1 As at 1.91 Å
C ×8 at 0.2232 0.7007 0.2413; neighbours 3 H at 1.09 Å, 1 As at 1.90 Å
C ×8 at 0.1539 0.5458 0.3724; neighbours 3 H at 1.09 Å, 1 As at 1.90 Å
C ×8 at 0.1317 0.5352 0.1442; neighbours 3 H at 1.09 Å, 1 As at 1.90 Å
I ×2 at 0.5000 0.5000 0.5000; neighbours 2 I at 2.93 Å
I ×4 at 0.0564 0.3072 0.5000; neighbours 2 I at 2.93 Å
I ×4 at 0.2895 0.9080 0.5000; neighbours 2 I at 2.91–2.96 Å
I ×4 at 0.3425 0.3776 0.5000; neighbours 1 I at 2.93 Å
I ×8 at 0.0592 0.3068 0.2875; neighbours 1 I at 2.93 Å
I ×4 at 0.2204 0.0934 0.5000; neighbours 1 I at 2.91 Å
I ×4 at 0.3559 0.7179 0.5000; neighbours 1 I at 2.96 Å
Volume 298.1 Å³ per formula unit, formation energy -3.64 eV per formula unit

### SrCeEuCrO6
Space group F-43m (No. 216), 40 atoms in the conventional cell
Cell: a = 8.151 Å
Sr ×4 at 0.5000 0.5000 0.5000; neighbours 12 O at 2.88 Å
Ce ×4 at 0.7500 0.2500 0.7500; neighbours 6 O at 2.17 Å
Eu ×4 at 0.0000 0.5000 0.5000; neighbours 12 O at 2.88 Å
Cr ×4 at 0.7500 0.2500 0.2500; neighbours 6 O at 1.90 Å
O ×24 at 0.5168 0.2500 0.2500; neighbours 1 Cr at 1.90 Å, 1 Ce at 2.17 Å, 2 Eu at 2.88 Å, 2 Sr at 2.88 Å
Volume 135.4 Å³ per formula unit, formation energy -29.96 eV per formula unit